Relaxed crystal structures (calculated, ±0.05 eV per atom)

### LiBiS2
Space group R-3m (No. 166), 12 atoms in the conventional cell
Cell: a = 3.921 Å, c = 18.724 Å
Li ×3 at 0.6667 0.3333 0.8333
Bi ×3 at 0.0000 0.0000 0.0000
S ×6 at 0.3333 0.6667 0.9108
Volume 83.1 Å³ per formula unit, formation energy -3.03 eV per formula unit

### Li2CoO3
Space group P4_2/mnm (No. 136), 24 atoms in the conventional cell
Cell: a = 8.986 Å, c = 3.209 Å
Li ×8 at 0.3172 0.1101 0.5000
Co ×4 at 0.8892 0.1108 0.5000
O ×4 at 0.0938 0.0938 0.5000
O ×8 at 0.6986 0.0991 0.5000
Volume 64.8 Å³ per formula unit, formation energy -8.96 eV per formula unit

### Yb2CdIn
Space group Fm-3m (No. 225), 16 atoms in the conventional cell
Cell: a = 7.571 Å
Yb ×8 at 0.2500 0.2500 0.2500
Cd ×4 at 0.5000 0.0000 0.0000
In ×4 at 0.5000 0.0000 0.5000
Volume 108.5 Å³ per formula unit, formation energy -1.80 eV per formula unit